# Relaxed crystal structures (computed, from a machine-learned potential, ±3 kJ/mol per atom)

TlBa2F7
Space group P2_1/c (No. 14), 40 atoms in the conventional cell
Cell: a = 5.691 Å, b = 12.945 Å, c = 8.726 Å, β = 90.53 °
Ba ×4 at 0.7405 0.7205 0.9453; neighbours 10 F at 2.60–3.31 Å
Ba ×4 at 0.2574 0.5623 0.6751; neighbours 10 F at 2.59–3.26 Å
Tl ×4 at 0.2234 0.8760 0.7121; neighbours 7 F at 2.16–2.23 Å
F ×4 at 0.9919 0.2334 0.8011; neighbours 1 Tl at 2.22 Å, 3 Ba at 2.64–2.74 Å
F ×4 at 0.2907 0.6395 0.9695; neighbours 1 Tl at 2.16 Å, 3 Ba at 2.76–3.31 Å
F ×4 at 0.4803 0.7473 0.6938; neighbours 1 Tl at 2.22 Å, 3 Ba at 2.66–2.72 Å
F ×4 at 0.4807 0.8955 0.9042; neighbours 1 Tl at 2.23 Å, 3 Ba at 2.72–2.75 Å
F ×4 at 0.1218 0.4269 0.8733; neighbours 1 Tl at 2.20 Å, 2 Ba at 2.59 Å
F ×4 at 0.7122 0.5412 0.7811; neighbours 1 Tl at 2.17 Å, 3 Ba at 2.73–3.26 Å
F ×4 at 0.0074 0.8949 0.9208; neighbours 1 Tl at 2.22 Å, 3 Ba at 2.68–2.76 Å
Volume 160.7 Å³ per formula unit, formation energy -3219 kJ/mol

Na2InNbSiP2O12
Space group Cc (No. 9), 228 atoms in the conventional cell
Cell: a = 15.262 Å, b = 8.854 Å, c = 22.089 Å, β = 90.49 °
Na ×4 at 0.6718 0.3183 0.2417; neighbours 8 O at 2.26–2.78 Å
Na ×4 at 0.3446 0.3012 0.5875; neighbours 8 O at 2.29–2.90 Å
Na ×4 at 0.6515 0.3421 0.9216; neighbours 8 O at 2.37–2.77 Å
Na ×4 at 0.4947 0.4784 0.4931; neighbours 6 O at 2.38–2.68 Å
Na ×4 at 0.6916 0.0087 0.8327; neighbours 5 O at 2.30–2.65 Å
Na ×4 at 0.3318 0.0438 0.1631; neighbours 6 O at 2.35–2.66 Å
Nb ×4 at 0.4985 0.4947 0.6454; neighbours 6 O at 1.91–2.09 Å
Nb ×4 at 0.6625 0.0028 0.9804; neighbours 6 O at 1.93–2.08 Å
Nb ×4 at 0.3333 0.9889 0.3133; neighbours 6 O at 1.88–2.13 Å
In ×4 at 0.4990 0.4906 0.3508; neighbours 6 O at 1.98–2.22 Å
In ×4 at 0.6693 0.0023 0.6870; neighbours 6 O at 2.04–2.15 Å
In ×4 at 0.3346 0.0054 0.0205; neighbours 6 O at 2.01–2.20 Å
Si ×4 at 0.3537 0.6544 0.2470; neighbours 4 O at 1.56–1.69 Å
Si ×4 at 0.6647 0.6980 0.5848; neighbours 4 O at 1.58–1.67 Å
Si ×4 at 0.1870 0.1549 0.9154; neighbours 4 O at 1.58–1.70 Å
P ×4 at 0.6468 0.6511 0.2558; neighbours 4 O at 1.50–1.59 Å
P ×4 at 0.4925 0.2096 0.2466; neighbours 4 O at 1.49–1.60 Å
P ×4 at 0.8146 0.1374 0.5864; neighbours 4 O at 1.49–1.57 Å
P ×4 at 0.5229 0.1495 0.5829; neighbours 4 O at 1.48–1.58 Å
P ×4 at 0.4823 0.1480 0.9178; neighbours 4 O at 1.49–1.57 Å
P ×4 at 0.3328 0.7137 0.9223; neighbours 4 O at 1.50–1.56 Å
O ×4 at 0.6066 0.6165 0.3162; neighbours 1 P at 1.50 Å, 1 In at 2.13 Å, 1 Na at 2.45 Å
O ×4 at 0.5331 0.3052 0.2962; neighbours 1 P at 1.51 Å, 1 In at 2.10 Å, 1 Na at 2.45 Å
O ×4 at 0.9058 0.0875 0.3016; neighbours 1 Si at 1.56 Å, 1 In at 1.98 Å
O ×4 at 0.4053 0.3793 0.6827; neighbours 1 Si at 1.66 Å, 1 Nb at 1.94 Å, 1 Na at 2.39 Å
O ×4 at 0.4785 0.6778 0.6910; neighbours 1 P at 1.60 Å, 1 Nb at 1.93 Å
O ×4 at 0.0884 0.9189 0.7027; neighbours 1 P at 1.59 Å, 1 Nb at 1.98 Å, 1 Na at 2.78 Å
O ×4 at 0.7765 0.1095 0.6476; neighbours 1 P at 1.50 Å, 1 In at 2.09 Å
O ×4 at 0.6739 0.7990 0.6436; neighbours 1 Si at 1.58 Å, 1 In at 2.04 Å, 2 Na at 2.40–2.90 Å
O ×4 at 0.5823 0.1206 0.6350; neighbours 1 P at 1.48 Å, 1 In at 2.04 Å
O ×4 at 0.5728 0.8938 0.0230; neighbours 1 P at 1.58 Å, 1 Nb at 1.93 Å
O ×4 at 0.6503 0.1923 0.0239; neighbours 1 Si at 1.67 Å, 1 Nb at 1.94 Å, 1 Na at 2.62 Å
O ×4 at 0.7566 0.9402 0.0362; neighbours 1 P at 1.57 Å, 1 Nb at 1.96 Å, 1 Na at 2.88 Å
O ×4 at 0.4360 0.1040 0.9741; neighbours 1 P at 1.49 Å, 1 In at 2.06 Å
O ×4 at 0.3499 0.7831 0.9840; neighbours 1 P at 1.51 Å, 1 In at 2.14 Å, 1 Na at 2.41 Å
O ×4 at 0.2339 0.0543 0.9648; neighbours 1 Si at 1.58 Å, 1 In at 2.01 Å, 1 Na at 2.45 Å
O ×4 at 0.2444 0.8769 0.3511; neighbours 1 Si at 1.70 Å, 1 Nb at 1.88 Å, 1 Na at 2.70 Å
O ×4 at 0.3180 0.1634 0.3728; neighbours 1 P at 1.56 Å, 1 Nb at 2.04 Å, 1 Na at 2.77 Å
O ×4 at 0.4315 0.9142 0.3608; neighbours 1 P at 1.57 Å, 1 Nb at 1.94 Å
O ×4 at 0.5893 0.4069 0.4122; neighbours 1 Si at 1.59 Å, 1 In at 2.06 Å, 2 Na at 2.39–2.43 Å
O ×4 at 0.4054 0.3940 0.4084; neighbours 1 P at 1.50 Å, 1 In at 2.10 Å, 1 Na at 2.42 Å
O ×4 at 0.4969 0.6834 0.4151; neighbours 1 P at 1.51 Å, 1 In at 2.22 Å, 2 Na at 2.37–2.50 Å
O ×4 at 0.9038 0.0534 0.5819; neighbours 1 P at 1.55 Å, 1 Nb at 2.07 Å, 2 Na at 2.41–2.50 Å
O ×4 at 0.5776 0.5895 0.5910; neighbours 1 Si at 1.65 Å, 1 Nb at 1.91 Å, 1 Na at 2.68 Å
O ×4 at 0.5059 0.3221 0.5807; neighbours 1 P at 1.55 Å, 1 Nb at 2.09 Å, 2 Na at 2.38–2.47 Å
O ×4 at 0.7527 0.8950 0.7497; neighbours 1 Si at 1.60 Å, 1 In at 2.10 Å, 2 Na at 2.26–2.30 Å
O ×4 at 0.5552 0.9138 0.7310; neighbours 1 P at 1.49 Å, 1 In at 2.15 Å, 1 Na at 2.73 Å
O ×4 at 0.6609 0.1821 0.7501; neighbours 1 P at 1.50 Å, 1 In at 2.12 Å, 1 Na at 2.43 Å
O ×4 at 0.5743 0.0705 0.9167; neighbours 1 P at 1.56 Å, 1 Nb at 2.03 Å, 2 Na at 2.65–2.68 Å
O ×4 at 0.7440 0.1266 0.9237; neighbours 1 P at 1.56 Å, 1 Nb at 2.08 Å, 2 Na at 2.37–2.40 Å
O ×4 at 0.6898 0.8381 0.9265; neighbours 1 Si at 1.64 Å, 1 Nb at 1.93 Å, 1 Na at 2.56 Å
O ×4 at 0.4355 0.9307 0.0859; neighbours 1 P at 1.51 Å, 1 In at 2.20 Å, 2 Na at 2.48–2.54 Å
O ×4 at 0.2519 0.9014 0.0827; neighbours 1 Si at 1.60 Å, 1 In at 2.09 Å, 2 Na at 2.29–2.49 Å
O ×4 at 0.3263 0.1969 0.0764; neighbours 1 P at 1.49 Å, 1 In at 2.10 Å, 1 Na at 2.35 Å
O ×4 at 0.2346 0.0632 0.2514; neighbours 1 P at 1.55 Å, 1 Nb at 2.13 Å, 2 Na at 2.38–2.47 Å
O ×4 at 0.4023 0.1443 0.2618; neighbours 1 P at 1.53 Å, 1 Nb at 2.08 Å, 1 Na at 2.58 Å
O ×4 at 0.3517 0.8445 0.2520; neighbours 1 Si at 1.69 Å, 1 Nb at 1.89 Å, 2 Na at 2.66–2.76 Å
Volume 248.7 Å³ per formula unit, formation energy -4751 kJ/mol


# NaBaTl2 polymorphs (±3 kJ/mol)

a) Fm-3m, 126.6 Å³ per formula unit, relative energy 0.0 kJ/mol; a = 7.970 Å
   Ba (0.000, 0.000, 0.000): 8 Tl at 3.45 Å, 6 Na at 3.99 Å
   Na (0.500, 0.000, 0.000): 8 Tl at 3.45 Å, 6 Ba at 3.99 Å
   Tl (0.250, 0.750, 0.750): 4 Na at 3.45 Å, 4 Ba at 3.45 Å

b) Pmm2, 127.3 Å³ per formula unit, relative energy 10.3 kJ/mol; a = 3.869 Å, b = 5.357 Å, c = 6.143 Å
   Ba (0.000, 0.000, 0.690): 8 Tl at 3.48–3.67 Å, 4 Na at 3.68–4.50 Å, 4 Ba at 3.87–5.36 Å
   Na (0.000, 0.500, 0.101): 6 Tl at 3.19–3.36 Å, 4 Ba at 3.68–4.50 Å, 2 Na at 3.87 Å
   Tl (0.500, 0.000, 0.197): 2 Tl at 3.31 Å, 4 Na at 3.36 Å, 4 Ba at 3.59–3.67 Å
   Tl (0.500, 0.500, 0.513): 2 Na at 3.19 Å, 2 Tl at 3.31 Å, 4 Ba at 3.48 Å


# Tl2Ba2CaCu2O8 polymorphs (±10 kJ/mol)

1) I4/mmm, 218.5 Å³ per formula unit, relative energy 0.0 kJ/mol
   Ba: 9 O at 2.71–3.05 Å
   Ca: 8 O at 2.47 Å
   Tl: 6 O at 1.98–2.72 Å
   Cu: 4 O at 1.92 Å
   O: 5 Tl at 2.03–2.72 Å, 1 Ba at 3.05 Å
   O: 2 Cu at 1.92 Å, 2 Ca at 2.47 Å, 2 Ba at 2.71 Å
   O: 1 Tl at 1.98 Å, 4 Ba at 2.85 Å

2) I4/mmm, 226.4 Å³ per formula unit, relative energy 24.4 kJ/mol
   Ba: 8 O at 2.71–2.89 Å
   Ca: 8 O at 2.49 Å
   Tl: 5 O at 2.06–2.23 Å
   Cu: 4 O at 1.95 Å
   O: 2 Cu at 1.95 Å, 2 Ca at 2.49 Å, 2 Ba at 2.71 Å
   O: 1 Tl at 2.06 Å, 4 Ba at 2.89 Å
   O: 4 Tl at 2.23 Å


# Tl2Ba2CuO6 polymorphs (±1.7 kcal/mol)

A) Cmce, 173.6 Å³ per formula unit, relative energy 0.0 kcal/mol; a = 5.414 Å, b = 23.386 Å, c = 5.485 Å
   Ba (0.000, 0.919, 0.001): 9 O at 2.69–3.08 Å
   Tl (0.500, 0.798, 0.982): 6 O at 1.99–3.11 Å
   Cu (0.000, 0.500, 0.000): 4 O at 1.93 Å
   O (0.500, 0.712, 0.047): 5 Tl at 2.04–3.11 Å, 1 Ba at 3.08 Å
   O (0.500, 0.883, 1.000): 1 Tl at 1.99 Å, 4 Ba at 2.84–2.88 Å
   O (0.750, 1.000, 0.750): 2 Cu at 1.93 Å, 4 Ba at 2.69 Å

B) I4/mmm, 172.4 Å³ per formula unit, relative energy 1.0 kcal/mol; a = 3.838 Å, c = 23.406 Å
   Ba (0.500, 0.500, 0.419): 9 O at 2.69–3.06 Å
   Tl (0.500, 0.500, 0.202): 6 O at 1.97–2.72 Å
   Cu (0.500, 0.500, 0.000): 4 O at 1.92 Å
   O (0.500, 0.500, 0.289): 5 Tl at 2.03–2.72 Å, 1 Ba at 3.06 Å
   O (0.000, 0.000, 0.382): 1 Tl at 1.97 Å, 4 Ba at 2.85 Å
   O (0.500, 0.000, 0.500): 2 Cu at 1.92 Å, 4 Ba at 2.69 Å


# TlBiSe2 polymorphs (±7 meV/atom)

a) P4/mmm, 109.4 Å³ per formula unit, relative energy 112 meV/atom; a = 4.268 Å, c = 6.007 Å
   Tl: 6 Se at 3.00 Å
   Bi: 6 Se at 3.00 Å
   Se: 2 to 4 Tl at 3.00 Å, 2 to 4 Bi at 3.00 Å

b) R-3m, 114.8 Å³ per formula unit, relative energy 0 meV/atom; a = 4.233 Å, c = 22.183 Å
   Tl: 6 Se at 3.18 Å
   Bi: 6 Se at 2.95 Å
   Se: 3 Bi at 2.95 Å, 3 Tl at 3.18 Å

c) P4/mmm, 110.6 Å³ per formula unit, relative energy 133 meV/atom; a = 4.289 Å, c = 42.075 Å
   Tl: 6 Se at 2.89–3.32 Å
   Bi: 6 Se at 2.66–3.28 Å
   Se: 0 to 6 Bi at 2.66–3.28 Å, 0 to 6 Tl at 2.89–3.32 Å


# TlBiF4 polymorphs (±4 kJ/mol)

A) P4/mmm, 103.3 Å³ per formula unit, energy above the lowest 24.7 kJ/mol; a = 3.962 Å, c = 6.581 Å
   Tl (0.000, 0.000, 0.000): 8 F at 2.81 Å
   Bi (0.500, 0.500, 0.500): 8 F at 2.37 Å
   F (0.500, 0.000, 0.698): 2 Bi at 2.37 Å, 2 Tl at 2.81 Å
B) Pc, 102.5 Å³ per formula unit, energy above the lowest 15.4 kJ/mol; a = 4.108 Å, b = 7.925 Å, c = 6.298 Å, β = 90.5 °
   Tl (0.013, 0.875, 0.234): 7 F at 2.69–2.98 Å
   Bi (0.566, 0.632, 0.742): 6 F at 2.09–2.52 Å
   F (0.889, 0.431, 0.540): 2 Bi at 2.35–2.44 Å, 1 Tl at 2.77 Å
   F (0.519, 0.132, 0.400): 1 Bi at 2.13 Å, 2 Tl at 2.91–2.97 Å
   F (0.006, 0.752, 0.676): 2 Bi at 2.09–2.52 Å, 2 Tl at 2.95–2.98 Å
   F (0.507, 0.698, 0.408): 1 Bi at 2.17 Å, 2 Tl at 2.69–2.74 Å
C) I4_1md, 110.4 Å³ per formula unit, energy above the lowest 23.1 kJ/mol; a = 6.183 Å, c = 11.556 Å
   Tl (0.500, 0.500, 0.241): 8 F at 2.79–2.82 Å
   Bi (0.000, 0.000, 0.229): 8 F at 2.15–2.80 Å
   F (0.294, 0.216, 0.883): 2 Bi at 2.15–2.80 Å, 2 Tl at 2.79–2.82 Å
D) P-1, 98.8 Å³ per formula unit, energy above the lowest 0.0 kJ/mol; a = 3.817 Å, b = 6.340 Å, c = 8.235 Å, α = 82.6 °, β = 89.2 °, γ = 89.8 °
   Tl (0.237, 0.252, 0.099): 5 F at 2.56–2.95 Å
   Bi (0.324, 0.237, 0.613): 8 F at 2.14–2.77 Å
   F (0.275, 0.657, 0.238): 2 Bi at 2.14–2.70 Å, 1 Tl at 2.95 Å
   F (0.258, 0.021, 0.852): 1 Bi at 2.26 Å, 3 Tl at 2.56–2.66 Å
   F (0.267, 0.013, 0.387): 3 Bi at 2.22–2.77 Å, 1 Tl at 2.65 Å
   F (0.275, 0.625, 0.576): 2 Bi at 2.27–2.44 Å